Crystal structures (calculated, ±1.2 kcal/mol per atom)

### MgFe6O10F2
Space group P1 (No. 1), 19 atoms in the conventional cell
Cell: a = 5.604 Å, b = 5.739 Å, c = 7.031 Å, α = 70.61 °, β = 72.31 °, γ = 80.37 °
Mg ×1 at 0.0089 0.5118 0.9961; neighbours 4 O at 1.96–2.02 Å, 2 F at 2.04 Å
Fe ×1 at 0.3999 0.3162 0.1705; neighbours 5 O at 1.86–2.21 Å, 1 F at 2.21 Å
Fe ×1 at 0.6011 0.7309 0.3376; neighbours 5 O at 1.86–2.00 Å
Fe ×1 at 0.4009 0.2709 0.6580; neighbours 5 O at 1.85–1.98 Å
Fe ×1 at 0.6138 0.6871 0.8204; neighbours 5 O at 1.83–2.18 Å, 1 F at 2.15 Å
Fe ×1 at 0.0008 0.0053 0.4933; neighbours 4 O at 1.92–2.01 Å, 2 F at 1.99–2.02 Å
Fe ×1 at 0.9782 0.0280 0.9945; neighbours 6 O at 1.84–2.57 Å
O ×1 at 0.3495 0.9872 0.3450; neighbours 3 Fe at 1.86–1.92 Å
O ×1 at 0.0998 0.0996 0.7091; neighbours 3 Fe at 1.84–2.01 Å
O ×1 at 0.7602 0.7937 0.0308; neighbours 3 Fe at 1.87–2.18 Å, 1 Mg at 1.98 Å
O ×1 at 0.4399 0.4422 0.3706; neighbours 3 Fe at 1.86–1.93 Å
O ×1 at 0.2405 0.2139 0.9608; neighbours 3 Fe at 1.87–2.21 Å, 1 Mg at 2.00 Å
O ×1 at 0.5674 0.5559 0.6251; neighbours 3 Fe at 1.87–1.93 Å
O ×1 at 0.8983 0.9098 0.2830; neighbours 3 Fe at 1.85–1.99 Å
O ×1 at 0.6533 0.0175 0.6474; neighbours 3 Fe at 1.85–1.92 Å
O ×1 at 0.3010 0.6518 0.0044; neighbours 3 Fe at 1.83–2.57 Å, 1 Mg at 1.96 Å
O ×1 at 0.7303 0.3289 0.9952; neighbours 3 Fe at 1.88–2.13 Å, 1 Mg at 2.02 Å
F ×1 at 0.0136 0.6570 0.6884; neighbours 2 Fe at 2.02–2.15 Å, 1 Mg at 2.04 Å
F ×1 at 0.9901 0.3520 0.3050; neighbours 2 Fe at 1.99–2.21 Å, 1 Mg at 2.04 Å
Volume 202.6 Å³ per formula unit, formation energy -783 kcal/mol

### Pr3Si2
Space group P4/mbm (No. 127), 10 atoms in the conventional cell
Cell: a = 7.737 Å, c = 4.301 Å
Pr ×2 at 0.5000 0.5000 0.0000; neighbours 4 Si at 3.13 Å, 10 Pr at 3.57–4.30 Å
Pr ×4 at 0.1768 0.6768 0.5000; neighbours 6 Si at 3.14–3.16 Å, 11 Pr at 3.57–4.30 Å
Si ×4 at 0.6116 0.1116 0.0000; neighbours 1 Si at 2.44 Å, 8 Pr at 3.13–3.16 Å
Volume 128.7 Å³ per formula unit, formation energy -82 kcal/mol

### Bi6Cl3O7F
Space group P2_1/c (No. 14), 68 atoms in the conventional cell
Cell: a = 3.811 Å, b = 15.297 Å, c = 20.158 Å, β = 90.10 °
Bi ×4 at 0.2907 0.4380 0.5635; neighbours 7 O at 2.18–2.82 Å, 2 Cl at 3.14–3.33 Å
Bi ×4 at 0.2510 0.9110 0.2415; neighbours 4 O at 2.21–2.24 Å, 4 Cl at 3.13 Å
Bi ×4 at 0.7512 0.9386 0.5569; neighbours 3 O at 2.19–2.22 Å, 1 F at 2.30 Å, 4 Cl at 3.11–3.20 Å
Bi ×4 at 0.2554 0.7264 0.9212; neighbours 4 O at 2.13–2.57 Å, 2 F at 2.57–2.58 Å, 1 Cl at 3.37 Å
Bi ×4 at 0.7519 0.7122 0.2693; neighbours 4 O at 2.18–2.31 Å, 4 Cl at 3.08–3.21 Å
Bi ×4 at 0.7486 0.6588 0.5972; neighbours 4 O at 2.18–2.33 Å, 2 Cl at 3.18 Å
Cl ×4 at 0.2496 0.0606 0.6371; neighbours 5 Bi at 3.11–3.37 Å
Cl ×4 at 0.2520 0.6854 0.1430; neighbours 6 Bi at 3.18–3.21 Å
Cl ×4 at 0.7493 0.4388 0.6932; neighbours 6 Bi at 3.08–3.33 Å
O ×4 at 0.2567 0.4643 0.4574; neighbours 4 Bi at 2.18–2.60 Å
O ×4 at 0.2638 0.6507 0.4709; neighbours 3 Bi at 2.13–2.60 Å
O ×4 at 0.7494 0.0985 0.8678; neighbours 4 Bi at 2.21–2.82 Å
O ×4 at 0.7507 0.8438 0.2128; neighbours 4 Bi at 2.24–2.33 Å
O ×4 at 0.2474 0.2837 0.6228; neighbours 4 Bi at 2.18–2.65 Å
O ×4 at 0.7479 0.2182 0.7064; neighbours 4 Bi at 2.24–2.57 Å
O ×4 at 0.7496 0.0606 0.4999; neighbours 3 Bi at 2.19–2.22 Å
F ×4 at 0.2469 0.3054 0.9963; neighbours 3 Bi at 2.30–2.58 Å
Volume 293.8 Å³ per formula unit, formation energy -541 kcal/mol